Relaxed crystal structures (calculated, from a machine-learned potential, ±0.05 eV/atom)

### RuN
Space group Cmc2_1 (No. 36), 8 atoms in the conventional cell
Cell: a = 2.829 Å, b = 5.342 Å, c = 5.271 Å
Ru ×4 at 0.5000 0.0010 0.5266; neighbours 6 N at 2.00–2.34 Å, 2 Ru at 2.64 Å
N ×4 at 0.0000 0.1795 0.7234; neighbours 6 Ru at 2.00–2.34 Å
Volume 19.9 Å³ per formula unit, formation energy 0.595 eV/atom

### RuN
Space group F-43m (No. 216), 8 atoms in the conventional cell
Cell: a = 4.513 Å
Ru ×4 at 0.0000 0.0000 0.5000; neighbours 4 N at 1.95 Å
N ×4 at 0.2500 0.2500 0.7500; neighbours 4 Ru at 1.95 Å
Volume 23.0 Å³ per formula unit, formation energy 0.432 eV/atom
Same arrangement of atoms: FeN, CuS, BP, InAs

### RuSi7N10
Space group Pc (No. 7), 36 atoms in the conventional cell
Cell: a = 6.660 Å, b = 6.856 Å, c = 9.654 Å, β = 104.49 °
Si ×2 at 0.5411 0.4831 0.8230; neighbours 4 N at 1.68–1.82 Å, 1 Si at 2.55 Å
Si ×2 at 0.3512 0.5203 0.0200; neighbours 4 N at 1.69–1.78 Å, 1 Si at 2.55 Å
Si ×2 at 0.1121 0.9030 0.0747; neighbours 4 N at 1.72–1.76 Å
Si ×2 at 0.6564 0.8637 0.9875; neighbours 4 N at 1.69–1.75 Å
Si ×2 at 0.8466 0.1190 0.8092; neighbours 4 N at 1.70–1.81 Å
Si ×2 at 0.2962 0.1205 0.8806; neighbours 4 N at 1.71–1.73 Å
Si ×2 at 0.4854 0.8674 0.6846; neighbours 4 N at 1.71 Å
Ru ×2 at 0.9948 0.4028 0.6995; neighbours 4 N at 2.08–2.34 Å
N ×2 at 0.7467 0.3466 0.8120; neighbours 2 Si at 1.68 Å, 1 Ru at 2.23 Å
N ×2 at 0.5522 0.6379 0.9679; neighbours 3 Si at 1.69–1.74 Å
N ×2 at 0.3158 0.3708 0.8653; neighbours 3 Si at 1.73–1.82 Å, 1 Ru at 2.34 Å
N ×2 at 0.1563 0.6613 0.0461; neighbours 2 Si at 1.69–1.72 Å, 1 Ru at 2.08 Å
N ×2 at 0.2893 0.0045 0.7228; neighbours 3 Si at 1.71–1.73 Å
N ×2 at 0.4464 0.6208 0.6700; neighbours 3 Si at 1.71–1.73 Å
N ×2 at 0.8790 0.8807 0.1283; neighbours 3 Si at 1.75–1.81 Å, 1 Ru at 2.14 Å
N ×2 at 0.0763 0.0684 0.9356; neighbours 3 Si at 1.72–1.74 Å
N ×2 at 0.6993 0.9169 0.8224; neighbours 3 Si at 1.72 Å
N ×2 at 0.4971 0.0433 0.0200; neighbours 3 Si at 1.70–1.73 Å
Volume 213.4 Å³ per formula unit, formation energy -0.823 eV/atom

### Sr4RuN4
Space group Pnma (No. 62), 36 atoms in the conventional cell
Cell: a = 10.575 Å, b = 4.024 Å, c = 16.183 Å
Sr ×4 at 0.5920 0.7500 0.4231; neighbours 3 N at 2.41–2.66 Å
Sr ×4 at 0.6443 0.7500 0.0178; neighbours 7 N at 2.36–2.92 Å
Sr ×4 at 0.6999 0.7500 0.2371; neighbours 5 N at 2.60–3.02 Å
Sr ×4 at 0.0536 0.7500 0.6706; neighbours 6 N at 2.47–2.77 Å
Ru ×4 at 0.6263 0.7500 0.6332; neighbours 2 N at 1.81–1.82 Å
N ×4 at 0.2972 0.7500 0.8649; neighbours 1 Ru at 1.81 Å, 5 Sr at 2.60–2.83 Å
N ×4 at 0.9434 0.7500 0.4181; neighbours 1 N at 1.44 Å, 5 Sr at 2.36–2.74 Å
N ×4 at 0.9679 0.7500 0.8225; neighbours 1 Ru at 1.82 Å, 5 Sr at 2.62–3.02 Å
N ×4 at 0.8146 0.7500 0.3896; neighbours 1 N at 1.44 Å, 6 Sr at 2.41–2.92 Å
Volume 172.1 Å³ per formula unit, formation energy -0.364 eV/atom